Relaxed crystal structures (calculated, ±1.2 kcal/mol per atom)

### Sr2CoSbO6
Space group P-1 (No. 2), 10 atoms in the conventional cell
Cell: a = 5.511 Å, b = 5.535 Å, c = 5.545 Å, α = 118.77 °, β = 91.74 °, γ = 118.59 °
Sr ×2 at 0.7522 0.5035 0.2535; neighbours 12 O at 2.51–3.07 Å
Co ×1 at 0.5000 0.0000 0.5000; neighbours 6 O at 1.89–2.07 Å
Sb ×1 at 0.0000 0.0000 0.0000; neighbours 6 O at 1.95–1.99 Å
O ×2 at 0.7033 0.9546 0.1902; neighbours 1 Sb at 1.95 Å, 1 Co at 2.06 Å, 4 Sr at 2.51–3.07 Å
O ×2 at 0.7821 0.5140 0.7344; neighbours 1 Sb at 1.96 Å, 1 Co at 2.07 Å, 4 Sr at 2.61–2.91 Å
O ×2 at 0.2265 0.0012 0.2879; neighbours 1 Co at 1.89 Å, 1 Sb at 1.99 Å, 4 Sr at 2.64–3.02 Å
Volume 122.5 Å³ per formula unit, formation energy -529 kcal/mol

### LiZnAsO5
Space group Pna2_1 (No. 33), 32 atoms in the conventional cell
Cell: a = 10.706 Å, b = 8.264 Å, c = 5.180 Å
Li ×4 at 0.3143 0.1788 0.2441; neighbours 4 O at 1.89–2.24 Å
Zn ×4 at 0.3756 0.3657 0.7513; neighbours 4 O at 1.92–1.96 Å
As ×4 at 0.1742 0.0737 0.7525; neighbours 4 O at 1.67–1.69 Å
O ×4 at 0.0475 0.1834 0.8187; neighbours 1 As at 1.67 Å, 1 Zn at 1.92 Å
O ×4 at 0.2986 0.1669 0.8816; neighbours 1 As at 1.68 Å, 1 Li at 1.89 Å, 1 Zn at 1.96 Å
O ×4 at 0.1982 0.0504 0.4329; neighbours 1 As at 1.69 Å, 1 Li at 1.90 Å, 1 Zn at 1.96 Å
O ×4 at 0.1611 0.8880 0.8847; neighbours 1 As at 1.69 Å, 1 Li at 1.89 Å, 1 Zn at 1.95 Å
O ×4 at 0.5202 0.1294 0.2550; neighbours 1 Li at 2.24 Å
Volume 114.6 Å³ per formula unit, formation energy -245 kcal/mol

### BaCu2S2
Space group Pnma (No. 62), 20 atoms in the conventional cell
Cell: a = 9.194 Å, b = 4.029 Å, c = 10.330 Å
Ba ×4 at 0.2598 0.7500 0.1766; neighbours 8 S at 3.08–3.93 Å
Cu ×4 at 0.0827 0.2500 0.9557; neighbours 4 S at 2.38–2.46 Å
Cu ×4 at 0.5574 0.2500 0.1131; neighbours 4 S at 2.34–2.53 Å
S ×4 at 0.1582 0.7500 0.4607; neighbours 4 Cu at 2.34–2.53 Å, 4 Ba at 3.08–3.93 Å
S ×4 at 0.9810 0.2500 0.1682; neighbours 4 Cu at 2.37–2.46 Å, 4 Ba at 3.26–3.28 Å
Volume 95.7 Å³ per formula unit, formation energy -139 kcal/mol

### Mg14AlSi
Space group Pm (No. 6), 16 atoms in the conventional cell
Cell: a = 6.226 Å, b = 10.084 Å, c = 6.288 Å, β = 119.12 °
Mg ×1 at 0.3340 0.0000 0.1629; neighbours 12 Mg at 3.07–3.27 Å
Mg ×1 at 0.8327 0.0000 0.6622; neighbours 12 Mg at 3.10–3.25 Å
Mg ×1 at 0.3498 0.5000 0.6438; neighbours 1 Si at 3.04 Å, 8 Mg at 3.05–3.18 Å, 2 Al at 3.07–3.25 Å
Mg ×1 at 0.3339 0.0000 0.6662; neighbours 12 Mg at 3.11–3.18 Å
Mg ×1 at 0.8300 0.5000 0.1639; neighbours 1 Si at 2.95 Å, 8 Mg at 2.98–3.18 Å, 2 Al at 3.01–3.22 Å
Mg ×1 at 0.8295 0.0000 0.1675; neighbours 12 Mg at 3.07–3.31 Å
Mg ×2 at 0.1662 0.2600 0.8299; neighbours 1 Si at 2.92 Å, 1 Al at 2.94 Å, 10 Mg at 3.11–3.20 Å
Mg ×2 at 0.6608 0.2717 0.3443; neighbours 10 Mg at 2.98–3.31 Å, 1 Al at 3.04 Å, 1 Si at 3.08 Å
Mg ×2 at 0.1634 0.2516 0.3305; neighbours 11 Mg at 3.05–3.22 Å, 1 Al at 3.09 Å
Mg ×2 at 0.6716 0.2535 0.8384; neighbours 1 Si at 3.04 Å, 11 Mg at 3.05–3.22 Å
Al ×1 at 0.2977 0.5000 0.1330; neighbours 1 Si at 2.69 Å, 10 Mg at 2.94–3.25 Å
Si ×1 at 0.8687 0.5000 0.7143; neighbours 1 Al at 2.69 Å, 8 Mg at 2.92–3.08 Å
Volume 344.9 Å³ per formula unit, formation energy 11 kcal/mol

CsCu3ZrSe4
Space group P-43m (No. 215), 9 atoms in the conventional cell
Cell: a = 6.410 Å
Cs ×1 at 0.0000 0.0000 0.0000; neighbours 4 Se at 3.10 Å
Zr ×1 at 0.5000 0.5000 0.5000; neighbours 4 Se at 2.46 Å
Cu ×3 at 0.5000 0.0000 0.5000; neighbours 4 Se at 2.69 Å
Se ×4 at 0.7212 0.7212 0.7212; neighbours 1 Zr at 2.46 Å, 3 Cu at 2.69 Å, 1 Cs at 3.10 Å
Volume 263.3 Å³ per formula unit, formation energy -145 kcal/mol

---

Ba2PdAg
Space group Fm-3m (No. 225), 16 atoms in the conventional cell
Cell: a = 7.849 Å
Ba ×8 at 0.2500 0.7500 0.2500; neighbours 4 Ag at 3.40 Å, 4 Pd at 3.40 Å, 6 Ba at 3.92 Å
Ag ×4 at 0.5000 0.5000 0.5000; neighbours 8 Ba at 3.40 Å
Pd ×4 at 0.5000 0.0000 0.5000; neighbours 8 Ba at 3.40 Å
Volume 120.9 Å³ per formula unit, formation energy -33 kcal/mol

---

MgHo2S4
Space group P-1 (No. 2), 28 atoms in the conventional cell
Cell: a = 7.309 Å, b = 8.654 Å, c = 11.521 Å, α = 100.13 °, β = 96.48 °, γ = 91.37 °
Ho ×2 at 0.8607 0.2923 0.6546; neighbours 5 S at 2.54–2.89 Å
Ho ×2 at 0.7504 0.1267 0.9973; neighbours 6 S at 2.74–2.82 Å
Ho ×2 at 0.6313 0.4486 0.3364; neighbours 5 S at 2.54–2.99 Å
Ho ×2 at 0.6400 0.9735 0.3513; neighbours 5 S at 2.54–2.87 Å
Mg ×2 at 0.8632 0.7933 0.6869; neighbours 4 S at 2.37–2.47 Å
Mg ×2 at 0.7551 0.6034 0.9910; neighbours 5 S at 2.60–2.78 Å
S ×2 at 0.8944 0.3527 0.8829; neighbours 2 Ho at 2.57–2.79 Å, 2 Mg at 2.60–2.78 Å
S ×2 at 0.8881 0.8382 0.8967; neighbours 2 Mg at 2.37–2.68 Å, 2 Ho at 2.77–2.82 Å
S ×2 at 0.8447 0.2320 0.3991; neighbours 1 Mg at 2.45 Å, 3 Ho at 2.60–2.89 Å
S ×2 at 0.7954 0.7162 0.3622; neighbours 3 Ho at 2.54 Å
S ×2 at 0.7038 0.0069 0.6054; neighbours 1 Mg at 2.47 Å, 3 Ho at 2.62–2.87 Å
S ×2 at 0.6993 0.5421 0.6006; neighbours 1 Mg at 2.45 Å, 3 Ho at 2.60–2.99 Å
S ×2 at 0.5940 0.9321 0.1258; neighbours 3 Ho at 2.54–2.74 Å
S ×2 at 0.5929 0.3973 0.1073; neighbours 2 Ho at 2.58–2.80 Å, 2 Mg at 2.67–2.73 Å
Volume 178.0 Å³ per formula unit, formation energy -323 kcal/mol

---

RuSb2
Space group Pnnm (No. 58), 6 atoms in the conventional cell
Cell: a = 5.940 Å, b = 6.651 Å, c = 3.172 Å
Sb ×4 at 0.6812 0.3585 0.5000; neighbours 3 Ru at 2.62–2.64 Å, 3 Sb at 2.86–3.17 Å
Ru ×2 at 0.5000 0.0000 0.5000; neighbours 6 Sb at 2.62–2.64 Å, 2 Ru at 3.17 Å
Volume 62.6 Å³ per formula unit, formation energy -23 kcal/mol